Mixtures of solids and their lowest-energy products at 0 K (computed, machine-learned potential)

Lu2Se3 + 2 Ho ⟶ Lu + 2 HoSe + LuSe   -1.12 ± 0.3 eV
WBr4 + BeBr2: no products of lower energy found
3 TlI + Lu ⟶ 3 Tl + LuI3   -1.94 ± 0.14 eV
ThCl4 + LaCl3: no products of lower energy found
YCl3 + WCl6: no products of lower energy found
ThF4 + CeF3: no products of lower energy found
XeF2 + ZrF4: no products of lower energy found
5 CrO3 + 3 W ⟶ Cr2O3 + 3 CrWO4   -22.17 ± 0.5 eV
PbTe + HgTe: no products of lower energy found
BCl3 + TaCl5: no products of lower energy found

* * *

2 As2Te3 + 3 W → 4 As + 3 WTe2   −30 ± 11 kcal/mol
EuI2 + GeI4: no products of lower energy found
2 CaS + SiS2 → Ca2SiS4   −7 ± 4 kcal/mol
Yb2O3 + Ga2O3: no products of lower energy found
Pm2Se3 + PdSe2 → PdSe + 2 PmSe2   −4 ± 6 kcal/mol
LuBr3 + Ti: no products of lower energy found
CaCl2 + AsCl3: no products of lower energy found
6 GdBr3 + 6 Tb → 3 Gd2Br3 + Tb5Br8 + TbBr   −10 ± 14 kcal/mol
VCl5 + PdCl2: no products of lower energy found
PmI3 + PtI4: no products of lower energy found

* * *

RhCl3 + LaCl3: no products of lower energy found
SrO + Ca ⟶ Sr + CaO   -10 ± 1.4 kcal/mol
Ga2Se3 + 2 Y ⟶ 2 Ga + Y2Se3   -168 ± 6 kcal/mol
WF6 + 3 Ba ⟶ W + 3 BaF2   -442 ± 5 kcal/mol

* * *

RhF3 + Cr ⟶ Rh + CrF3
Formation energies (eV): RhF3 -6.57; Cr 0.00; Rh 0.00; CrF3 -11.90.
ΔE = 1×(0.00) + 1×(-11.90) − 1×(-6.57) − 1×(0.00) = -5.33 ± 0.1 eV

BCl3 + RuCl3: no products of lower energy found

Ag2Se + NiSe: no products of lower energy found

As2S3 + 2 Pm ⟶ 2 As + Pm2S3
Formation energies (eV): As2S3 -0.91; Pm 0.00; As 0.00; Pm2S3 -11.80.
ΔE = 2×(0.00) + 1×(-11.80) − 1×(-0.91) − 2×(0.00) = -10.89 ± 0.2 eV

K2Se + Dy ⟶ 2 K + DySe
Formation energies (eV): K2Se -3.84; Dy 0.00; K 0.00; DySe -4.10.
ΔE = 2×(0.00) + 1×(-4.10) − 1×(-3.84) − 1×(0.00) = -0.26 ± 0.15 eV

BF3 + AlF3: no products of lower energy found

HoCl3 + CuCl2: no products of lower energy found

2 MnO + BaO ⟶ BaMn2O3
Formation energies (eV): MnO -4.084; BaO -5.729; BaMn2O3 -14.160.
ΔE = 1×(-14.160) − 2×(-4.084) − 1×(-5.729) ≈ -0.26 ± 0.1 eV

PbSe2 + Hf ⟶ Pb + HfSe2
Formation energies (eV): PbSe2 -0.97; Hf 0.00; Pb 0.00; HfSe2 -4.61.
ΔE = 1×(0.00) + 1×(-4.61) − 1×(-0.97) − 1×(0.00) = -3.64 ± 0.15 eV

MoS2 + ReS2: no products of lower energy found

* * *

PdTe2 + PtTe2: no products of lower energy found
PbF4 + PdF4: no products of lower energy found
6 SiO2 + 11 Pu -> 4 Pu2O3 + 3 PuSi2   -399 ± 13 kcal/mol

* * *

MnI2 + HgI2: no products of lower energy found
EuN + Ge3N4: no products of lower energy found
La2S3 + Dy = DyS + 2 LaS   -1.67 ± 0.2 eV
Hg2F2 + InF3: no products of lower energy found
CrF3 + Tc: no products of lower energy found
CrBr3 + Ir: no products of lower energy found
H2S + 2 Cu = H2 + Cu2S   -0.26 ± 0.3 eV
3 Na2S + 2 Sc = 5 Na + ScS + NaScS2   -0.78 ± 0.4 eV